## Relaxed crystal structures (computed, from a machine-learned potential, ±0.7 kcal/mol per atom)

### LiNiO2
Space group C2/c (No. 15), 64 atoms in the conventional cell
Cell: a = 9.957 Å, b = 5.624 Å, c = 9.905 Å, β = 111.09 °
Li ×4 at 0.5000 0.7465 0.2500; neighbours 6 O at 1.98–2.05 Å
Li ×4 at 0.2500 0.2500 0.0000; neighbours 6 O at 1.99–2.06 Å
Li ×8 at 0.2535 0.4876 0.2447; neighbours 6 O at 1.96–2.29 Å
Ni ×4 at 0.0000 0.2533 0.7500; neighbours 6 O at 1.93–2.08 Å
Ni ×4 at 0.5000 0.0000 0.5000; neighbours 6 O at 1.87–1.89 Å
Ni ×4 at 0.5000 0.5000 0.0000; neighbours 6 O at 1.88–2.06 Å
Ni ×4 at 0.2500 0.7500 0.0000; neighbours 6 O at 2.02–2.06 Å
O ×8 at 0.6115 0.2508 0.6119; neighbours 2 Ni at 1.88 Å, 4 Li at 2.05–2.15 Å
O ×8 at 0.6241 0.2262 0.1203; neighbours 4 Ni at 1.87–2.08 Å, 2 Li at 1.96–2.06 Å
O ×8 at 0.1114 0.4953 0.8821; neighbours 3 Ni at 1.88–2.04 Å, 3 Li at 2.00–2.29 Å
O ×8 at 0.6121 0.4904 0.3797; neighbours 3 Ni at 1.90–2.06 Å, 3 Li at 1.98–2.12 Å
Volume 32.3 Å³ per formula unit, formation energy −140 kcal/mol

### LiNi2O4
Space group Imma (No. 74), 28 atoms in the conventional cell
Cell: a = 5.559 Å, b = 5.615 Å, c = 8.191 Å
Li ×4 at 0.2500 0.2500 0.7500; neighbours 6 O at 2.02–2.08 Å
Ni ×4 at 0.0000 0.0000 0.5000; neighbours 6 O at 1.86 Å
Ni ×4 at 0.2500 0.7500 0.7500; neighbours 6 O at 1.89–2.08 Å
O ×8 at 0.0000 0.5237 0.7266; neighbours 3 Ni at 1.86–1.89 Å, 2 Li at 2.08 Å
O ×8 at 0.7784 0.2500 0.5036; neighbours 3 Ni at 1.87–2.08 Å, 1 Li at 2.02 Å
Volume 63.9 Å³ per formula unit, formation energy −202 kcal/mol

### LiNi4O8
Space group Cm (No. 8), 26 atoms in the conventional cell
Cell: a = 9.759 Å, b = 5.550 Å, c = 5.063 Å, β = 109.84 °
Li ×2 at 0.4959 0.5000 0.5036; neighbours 6 O at 1.99–2.21 Å
Ni ×2 at 0.2484 0.5000 0.9893; neighbours 6 O at 1.87–2.03 Å
Ni ×4 at 0.0003 0.2504 0.9995; neighbours 6 O at 1.85–1.87 Å
Ni ×2 at 0.2522 0.0000 0.0103; neighbours 6 O at 1.87–1.90 Å
O ×2 at 0.1100 0.5000 0.2091; neighbours 3 Ni at 1.85–2.02 Å
O ×4 at 0.3713 0.7429 0.1983; neighbours 3 Ni at 1.86–1.88 Å, 1 Li at 2.10 Å
O ×2 at 0.1171 0.0000 0.2061; neighbours 3 Ni at 1.87–1.90 Å, 1 Li at 2.21 Å
O ×2 at 0.3929 0.5000 0.7813; neighbours 3 Ni at 1.86–2.03 Å, 1 Li at 1.99 Å
O ×4 at 0.1300 0.2422 0.8010; neighbours 3 Ni at 1.87–1.88 Å, 1 Li at 2.11 Å
O ×2 at 0.3799 0.0000 0.8027; neighbours 3 Ni at 1.87 Å
Volume 129.0 Å³ per formula unit, formation energy −311 kcal/mol